RbMg14V polymorphs (computed, machine-learned potential, ±2 kcal/mol)

A) P-6m2, 385.7 Å³ per formula unit, energy above the lowest 0.0 kcal/mol
   Rb: 12 Mg at 3.26–3.43 Å
   Mg: 10 to 12 Mg at 3.05–3.41 Å, 0 to 2 V at 3.04–3.26 Å, 0 to 2 Rb at 3.26–3.43 Å
   V: 12 Mg at 3.04–3.26 Å

B) Amm2, 385.9 Å³ per formula unit, energy above the lowest 5.4 kcal/mol
   Rb: 14 Mg at 3.19–4.36 Å, 2 V at 3.27 Å
   Mg: 8 to 12 Mg at 3.05–3.50 Å, 0 to 2 V at 3.02–3.49 Å, 0 to 2 Rb at 3.19–4.36 Å
   V: 10 Mg at 3.02–3.49 Å, 2 Rb at 3.27 Å


Average Li voltages between lowest structures, 0 K (±0.14 V)

composition without Li: Rb2VF6
step: Rb2VF6 to Rb2LiVF6
Li per unit of it: 0 to 1
voltage against Li metal (V): 4.09


Rb2VP2O8 polymorphs (±8 kJ/mol)

a) P2_12_12_1, 203.9 Å³ per formula unit, relative energy 0.0 kJ/mol
   Rb: 9 O at 2.76–3.47 Å
   V: 5 O at 1.60–1.98 Å
   P: 4 O at 1.48–1.62 Å
   O: 0 to 2 P at 1.48–1.62 Å, 1 to 3 Rb at 2.76–3.47 Å, 0 to 1 V at 1.60–1.98 Å

b) Pnma, 208.6 Å³ per formula unit, relative energy 8.5 kJ/mol
   Rb: 10 O at 2.82–3.72 Å
   V: 5 O at 1.59–1.96 Å
   P: 4 O at 1.48–1.62 Å
   O: 0 to 1 V at 1.59–1.96 Å, 2 to 4 Rb at 2.82–3.72 Å, 0 to 2 P at 1.48–1.62 Å


RbMg6V polymorphs (±5 kJ/mol)

a) Pm, 226.4 Å³ per formula unit, relative energy 8.7 kJ/mol
   Rb: 9 to 12 Mg at 3.43–4.45 Å, 3 Rb at 3.69–4.97 Å, 0 to 2 V at 4.45 Å
   Mg: 6 to 8 Mg at 2.75–3.45 Å, 1 to 2 V at 2.79–3.43 Å, 1 to 4 Rb at 3.43–4.45 Å
   V: 11 Mg at 2.79–3.43 Å, 0 to 2 Rb at 4.45 Å
b) P4/mmm, 207.9 Å³ per formula unit, relative energy 0.0 kJ/mol
   Rb: 2 Rb at 3.26 Å, 12 Mg at 3.71–3.99 Å
   Mg: 8 to 10 Mg at 3.26–3.30 Å, 2 Rb at 3.71–3.99 Å, 0 to 2 V at 2.83 Å
   V: 8 Mg at 2.83 Å, 2 V at 3.26 Å